Crystal structure (computed, ±0.05 eV per atom)

### Ti2MoRu
Space group Fm-3m (No. 225), 16 atoms in the conventional cell
Cell: a = 6.205 Å
Ti ×8 at 0.7500 0.2500 0.7500; neighbours 4 Ru at 2.69 Å, 4 Mo at 2.69 Å, 6 Ti at 3.10 Å
Mo ×4 at 0.5000 0.0000 0.5000; neighbours 8 Ti at 2.69 Å, 6 Ru at 3.10 Å
Ru ×4 at 0.0000 0.5000 0.0000; neighbours 8 Ti at 2.69 Å, 6 Mo at 3.10 Å
Volume 59.7 Å³ per formula unit, formation energy -1.35 eV per formula unit
Same arrangement of atoms: Gd2RhAg, TmLuAg2, Hf2IrNi, VTc2Ga